Relaxed crystal structures (computed, ±3 kJ/mol per atom)

### VP2O7
Space group C2/c (No. 15), 80 atoms in the conventional cell
Cell: a = 9.409 Å, b = 7.962 Å, c = 12.980 Å, β = 110.96 °
V ×8 at 0.7451 0.0163 0.6503; neighbours 6 O at 1.83–1.97 Å
P ×8 at 0.9429 0.2950 0.5731; neighbours 4 O at 1.51–1.58 Å
P ×8 at 0.4487 0.3407 0.8662; neighbours 4 O at 1.50–1.59 Å
O ×8 at 0.4490 0.3454 0.9885; neighbours 2 P at 1.58 Å
O ×8 at 0.1472 0.4423 0.9903; neighbours 1 P at 1.51 Å, 1 V at 1.97 Å
O ×8 at 0.8892 0.1310 0.1248; neighbours 1 P at 1.50 Å, 1 V at 1.91 Å
O ×8 at 0.8448 0.0164 0.3056; neighbours 1 P at 1.52 Å, 1 V at 1.91 Å
O ×8 at 0.1253 0.7927 0.3524; neighbours 1 P at 1.51 Å, 1 V at 1.96 Å
O ×8 at 0.8898 0.3299 0.3191; neighbours 1 P at 1.51 Å, 1 V at 1.90 Å
O ×8 at 0.8919 0.6527 0.3624; neighbours 1 P at 1.54 Å, 1 V at 1.83 Å
Volume 113.5 Å³ per formula unit, formation energy −2358 kJ/mol

---

### V3P6O20
Space group Cc (No. 9), 116 atoms in the conventional cell
Cell: a = 9.712 Å, b = 13.514 Å, c = 12.464 Å, β = 91.01 °
V ×4 at 0.8088 0.4848 0.3005; neighbours 6 O at 1.84–1.95 Å
V ×4 at 0.5989 0.7704 0.0171; neighbours 5 O at 1.88–2.25 Å
V ×4 at 0.8068 0.9701 0.1965; neighbours 6 O at 1.91–2.12 Å
P ×4 at 0.8080 0.4236 0.5589; neighbours 4 O at 1.50–1.61 Å
P ×4 at 0.5238 0.6213 0.3042; neighbours 4 O at 1.48–1.57 Å
P ×4 at 0.5564 0.6776 0.7873; neighbours 4 O at 1.49–1.60 Å
P ×4 at 0.5334 0.8237 0.2131; neighbours 4 O at 1.49–1.59 Å
P ×4 at 0.5303 0.8779 0.7012; neighbours 4 O at 1.47–1.58 Å
P ×4 at 0.8019 0.9432 0.9366; neighbours 4 O at 1.49–1.61 Å
O ×4 at 0.6960 0.3752 0.2966; neighbours 1 P at 1.53 Å, 1 V at 1.84 Å
O ×4 at 0.6966 0.3461 0.5519; neighbours 1 P at 1.51 Å, 1 V at 1.88 Å
O ×4 at 0.6581 0.4285 0.8309; neighbours 1 P at 1.50 Å, 1 V at 1.92 Å
O ×4 at 0.4402 0.5850 0.2118; neighbours 1 P at 1.48 Å, 1 V at 2.03 Å
O ×4 at 0.4360 0.6217 0.4090; neighbours 2 P at 1.57–1.61 Å
O ×4 at 0.4545 0.6243 0.7182; neighbours 1 P at 1.49 Å, 1 V at 1.93 Å
O ×4 at 0.7840 0.5008 0.1456; neighbours 1 P at 1.51 Å, 1 V at 1.95 Å
O ×4 at 0.8401 0.4709 0.4532; neighbours 1 P at 1.50 Å, 1 V at 1.93 Å
O ×4 at 0.5052 0.7086 0.8950; neighbours 1 P at 1.50 Å, 1 V at 1.95 Å
O ×4 at 0.5592 0.7342 0.2933; neighbours 2 P at 1.57–1.59 Å
O ×4 at 0.4513 0.7866 0.1149; neighbours 1 P at 1.53 Å, 1 V at 1.91 Å
O ×4 at 0.5978 0.7750 0.7224; neighbours 2 P at 1.56–1.60 Å
O ×4 at 0.9308 0.5963 0.2898; neighbours 1 P at 1.52 Å, 1 V at 1.92 Å
O ×4 at 0.9429 0.6386 0.0949; neighbours 2 P at 1.58–1.61 Å
O ×4 at 0.9682 0.5981 0.7792; neighbours 1 P at 1.49 Å, 1 V at 1.93 Å
O ×4 at 0.6736 0.8489 0.1662; neighbours 1 P at 1.53 Å, 2 V at 2.12–2.25 Å
O ×4 at 0.6847 0.8676 0.9335; neighbours 1 P at 1.53 Å, 1 V at 1.88 Å
O ×4 at 0.6411 0.9488 0.6794; neighbours 1 P at 1.47 Å, 1 V at 1.96 Å
O ×4 at 0.7815 0.9784 0.3528; neighbours 1 P at 1.50 Å, 1 V at 1.97 Å
O ×4 at 0.8336 0.9837 0.0456; neighbours 1 P at 1.49 Å, 1 V at 1.91 Å
Volume 408.9 Å³ per formula unit, formation energy −6904 kJ/mol

---

### V2P2O7
Space group P4_1 (No. 76), 88 atoms in the conventional cell
Cell: a = 6.394 Å, c = 23.104 Å
V ×4 at 0.1326 0.5633 0.8806; neighbours 6 O at 2.04–2.24 Å
V ×4 at 0.1450 0.2170 0.9985; neighbours 6 O at 2.12–2.39 Å
V ×4 at 0.1593 0.5711 0.2607; neighbours 6 O at 2.06–2.47 Å
V ×4 at 0.1466 0.2223 0.6403; neighbours 6 O at 2.08–2.34 Å
P ×4 at 0.0872 0.7182 0.0183; neighbours 4 O at 1.52–1.58 Å
P ×4 at 0.0814 0.7200 0.6233; neighbours 4 O at 1.49–1.58 Å
P ×4 at 0.3372 0.6534 0.1265; neighbours 4 O at 1.48–1.60 Å
P ×4 at 0.3223 0.3425 0.7671; neighbours 4 O at 1.47–1.57 Å
O ×4 at 0.0740 0.5446 0.9738; neighbours 1 P at 1.52 Å, 2 V at 2.19–2.22 Å
O ×4 at 0.1142 0.1849 0.0967; neighbours 1 P at 1.52 Å, 2 V at 2.23–2.29 Å
O ×4 at 0.1079 0.2209 0.8999; neighbours 1 P at 1.55 Å, 3 V at 2.18–2.29 Å
O ×4 at 0.0690 0.5388 0.6638; neighbours 1 P at 1.49 Å, 1 V at 2.15 Å
O ×4 at 0.1042 0.2260 0.2480; neighbours 1 P at 1.52 Å, 2 V at 2.12–2.25 Å
O ×4 at 0.1160 0.2032 0.5450; neighbours 1 P at 1.52 Å, 2 V at 2.17–2.22 Å
O ×4 at 0.1864 0.7609 0.1678; neighbours 1 P at 1.52 Å, 2 V at 2.22–2.47 Å
O ×4 at 0.2059 0.6026 0.0693; neighbours 2 P at 1.58–1.60 Å
O ×4 at 0.1665 0.5112 0.7870; neighbours 1 P at 1.54 Å, 3 V at 2.20–2.39 Å
O ×4 at 0.2062 0.1875 0.7284; neighbours 1 P at 1.53 Å, 2 V at 2.08–2.18 Å
O ×4 at 0.1898 0.5098 0.3570; neighbours 1 P at 1.56 Å, 3 V at 2.18–2.34 Å
O ×4 at 0.2070 0.6195 0.5716; neighbours 2 P at 1.57 Å
O ×4 at 0.4286 0.4489 0.1426; neighbours 1 P at 1.48 Å, 1 V at 2.04 Å
O ×4 at 0.4329 0.4783 0.4972; neighbours 1 P at 1.47 Å, 1 V at 2.06 Å
Volume 118.1 Å³ per formula unit, formation energy −2558 kJ/mol

---

### VPO4
Space group Pnma (No. 62), 24 atoms in the conventional cell
Cell: a = 8.636 Å, b = 6.415 Å, c = 4.675 Å
V ×4 at 0.5000 0.0000 0.5000; neighbours 6 O at 1.91–2.14 Å
P ×4 at 0.6770 0.7500 0.9771; neighbours 4 O at 1.52–1.56 Å
O ×4 at 0.6179 0.7500 0.2907; neighbours 1 P at 1.55 Å, 2 V at 2.14 Å
O ×4 at 0.6434 0.2500 0.4444; neighbours 1 P at 1.56 Å, 2 V at 2.04 Å
O ×8 at 0.6213 0.5520 0.8332; neighbours 1 P at 1.52 Å, 1 V at 1.91 Å
Volume 64.7 Å³ per formula unit, formation energy −1504 kJ/mol

---

### VP3O9
Space group Cc (No. 9), 156 atoms in the conventional cell
Cell: a = 13.157 Å, b = 19.046 Å, c = 9.411 Å, β = 127.24 °
V ×4 at 0.7489 0.9207 0.4992; neighbours 6 O at 1.97–2.04 Å
V ×4 at 0.7457 0.5889 0.4957; neighbours 6 O at 1.96–2.02 Å
V ×4 at 0.2690 0.7446 0.5344; neighbours 6 O at 1.98–2.00 Å
P ×4 at 0.0253 0.8555 0.2918; neighbours 4 O at 1.48–1.59 Å
P ×4 at 0.9825 0.5201 0.2232; neighbours 4 O at 1.48–1.58 Å
P ×4 at 0.4963 0.6868 0.2441; neighbours 4 O at 1.48–1.59 Å
P ×4 at 0.8977 0.6978 0.8473; neighbours 4 O at 1.48–1.58 Å
P ×4 at 0.4019 0.8628 0.8462; neighbours 4 O at 1.48–1.57 Å
P ×4 at 0.3840 0.5310 0.8188; neighbours 4 O at 1.48–1.59 Å
P ×4 at 0.6212 0.8045 0.1975; neighbours 4 O at 1.48–1.59 Å
P ×4 at 0.1200 0.6366 0.1906; neighbours 4 O at 1.48–1.58 Å
P ×4 at 0.1030 0.9731 0.1606; neighbours 4 O at 1.48–1.59 Å
O ×4 at 0.5955 0.9825 0.3751; neighbours 1 P at 1.48 Å, 1 V at 1.99 Å
O ×4 at 0.9096 0.8672 0.6120; neighbours 1 P at 1.48 Å, 1 V at 1.98 Å
O ×4 at 0.3514 0.5016 0.6489; neighbours 1 P at 1.49 Å, 1 V at 1.97 Å
O ×4 at 0.7751 0.9456 0.3148; neighbours 1 P at 1.48 Å, 1 V at 2.02 Å
O ×4 at 0.6501 0.8369 0.3626; neighbours 1 P at 1.49 Å, 1 V at 1.97 Å
O ×4 at 0.7207 0.8915 0.6812; neighbours 1 P at 1.48 Å, 1 V at 2.04 Å
O ×4 at 0.8802 0.5208 0.5660; neighbours 1 P at 1.48 Å, 1 V at 1.96 Å
O ×4 at 0.6161 0.6637 0.4171; neighbours 1 P at 1.49 Å, 1 V at 1.99 Å
O ×4 at 0.8767 0.6414 0.7238; neighbours 1 P at 1.48 Å, 1 V at 2.02 Å
O ×4 at 0.7945 0.6369 0.3581; neighbours 1 P at 1.48 Å, 1 V at 1.98 Å
O ×4 at 0.6192 0.5318 0.2758; neighbours 1 P at 1.48 Å, 1 V at 2.02 Å
O ×4 at 0.7006 0.5354 0.6301; neighbours 1 P at 1.48 Å, 1 V at 1.98 Å
O ×4 at 0.4106 0.6759 0.6277; neighbours 1 P at 1.48 Å, 1 V at 1.99 Å
O ×4 at 0.1219 0.8086 0.4380; neighbours 1 P at 1.48 Å, 1 V at 1.98 Å
O ×4 at 0.2973 0.7909 0.3712; neighbours 1 P at 1.48 Å, 1 V at 1.99 Å
O ×4 at 0.3944 0.8108 0.7227; neighbours 1 P at 1.48 Å, 1 V at 1.98 Å
O ×4 at 0.2329 0.7137 0.7032; neighbours 1 P at 1.48 Å, 1 V at 2.00 Å
O ×4 at 0.1595 0.6699 0.3598; neighbours 1 P at 1.48 Å, 1 V at 1.98 Å
O ×4 at 0.9139 0.7702 0.7826; neighbours 2 P at 1.57 Å
O ×4 at 0.5336 0.8092 0.5341; neighbours 2 P at 1.58 Å
O ×4 at 0.4182 0.9384 0.7951; neighbours 2 P at 1.57 Å
O ×4 at 0.0332 0.6435 0.5377; neighbours 2 P at 1.57 Å
O ×4 at 0.4863 0.5915 0.8816; neighbours 2 P at 1.59 Å
O ×4 at 0.4657 0.5245 0.4737; neighbours 2 P at 1.58 Å
O ×4 at 0.5286 0.7395 0.1452; neighbours 2 P at 1.59 Å
O ×4 at 0.0190 0.5770 0.1395; neighbours 2 P at 1.58 Å
O ×4 at 0.0964 0.9013 0.2373; neighbours 2 P at 1.57 Å
Volume 156.5 Å³ per formula unit, formation energy −3138 kJ/mol

---

### VP4O12
Space group P-1 (No. 2), 34 atoms in the conventional cell
Cell: a = 7.312 Å, b = 8.121 Å, c = 8.128 Å, α = 111.28 °, β = 99.63 °, γ = 104.71 °
V ×2 at 0.2372 0.8610 0.1417; neighbours 6 O at 1.80–1.97 Å
P ×2 at 0.3084 0.9429 0.7908; neighbours 4 O at 1.49–1.58 Å
P ×2 at 0.0888 0.6980 0.4053; neighbours 4 O at 1.44–1.60 Å
P ×2 at 0.4165 0.6205 0.2838; neighbours 4 O at 1.44–1.60 Å
P ×2 at 0.7942 0.7784 0.9335; neighbours 4 O at 1.49–1.59 Å
O ×2 at 0.7342 0.8679 0.1162; neighbours 2 P at 1.58 Å
O ×2 at 0.1493 0.8534 0.3341; neighbours 1 P at 1.57 Å, 1 V at 1.80 Å
O ×2 at 0.4896 0.9795 0.7281; neighbours 1 P at 1.50 Å, 1 V at 1.94 Å
O ×2 at 0.1242 0.8215 0.6192; neighbours 2 P at 1.56–1.60 Å
O ×2 at 0.3119 0.6531 0.1228; neighbours 1 P at 1.54 Å, 1 V at 1.87 Å
O ×2 at 0.8179 0.9101 0.8432; neighbours 1 P at 1.49 Å, 1 V at 1.97 Å
O ×2 at 0.3127 0.8510 0.9198; neighbours 1 P at 1.49 Å, 1 V at 1.95 Å
O ×2 at 0.8962 0.5550 0.3187; neighbours 1 P at 1.44 Å
O ×2 at 0.2665 0.6193 0.4067; neighbours 2 P at 1.59–1.60 Å
O ×2 at 0.6170 0.7375 0.3919; neighbours 1 P at 1.44 Å
O ×2 at 0.9681 0.7209 0.9777; neighbours 1 P at 1.49 Å, 1 V at 1.96 Å
O ×2 at 0.3905 0.4016 0.1897; neighbours 2 P at 1.56–1.60 Å
Volume 208.3 Å³ per formula unit, formation energy −3845 kJ/mol


Crystal structures of V2P3O12 (±7 meV/atom)

1) P-1, 235.3 Å³ per formula unit, relative energy 539 meV/atom
   V: 4 to 6 O at 1.56–2.38 Å
   P: 3 to 4 O at 1.47–1.65 Å
   O: 0 to 2 P at 1.47–1.65 Å, 0 to 2 V at 1.56–2.38 Å, 0 to 1 O at 1.47 Å

2) P2_1/c, 199.0 Å³ per formula unit, relative energy 0 meV/atom
   V: 6 O at 1.78–1.96 Å
   P: 4 O at 1.50–1.56 Å
   O: 1 P at 1.50–1.56 Å, 1 V at 1.78–1.96 Å

3) P-1, 192.5 Å³ per formula unit, relative energy 99 meV/atom
   V: 6 O at 1.71–2.15 Å
   P: 4 O at 1.45–1.64 Å
   O: 1 P at 1.45–1.64 Å, 0 to 2 V at 1.71–2.15 Å


Crystal structures of Li4V3P8O29 (±7 kcal/mol)

a) P1, 569.9 Å³ per formula unit, energy above the lowest 4.6 kcal/mol
   Li: 3 to 4 O at 1.82–2.34 Å
   V: 6 O at 1.74–2.06 Å
   P: 4 O at 1.46–1.61 Å
   O: 1 to 2 P at 1.46–1.61 Å, 0 to 2 Li at 1.82–2.34 Å, 0 to 1 V at 1.74–2.06 Å

b) Cc, 557.5 Å³ per formula unit, energy above the lowest 0.0 kcal/mol
   Li: 4 O at 1.84–2.25 Å
   V: 6 O at 1.78–2.00 Å
   P: 4 O at 1.46–1.60 Å
   O: 1 to 2 P at 1.46–1.60 Å, 0 to 2 Li at 1.84–2.25 Å, 0 to 1 V at 1.78–2.00 Å

c) P1, 553.3 Å³ per formula unit, energy above the lowest 10.6 kcal/mol
   Li: 4 O at 1.80–2.41 Å
   V: 6 O at 1.71–2.05 Å
   P: 4 O at 1.45–1.64 Å
   O: 1 to 2 P at 1.45–1.64 Å, 0 to 2 Li at 1.80–2.41 Å, 0 to 1 V at 1.71–2.05 Å

d) P1, 557.4 Å³ per formula unit, energy above the lowest 6.3 kcal/mol
   Li: 3 to 4 O at 1.83–2.43 Å
   V: 6 O at 1.75–2.05 Å
   P: 4 O at 1.46–1.61 Å
   O: 1 to 2 P at 1.46–1.61 Å, 0 to 2 Li at 1.83–2.43 Å, 0 to 1 V at 1.75–2.05 Å